## Relaxed crystal structures (calculated, from a machine-learned potential, ±0.03 eV per atom)

Na2Sn2Si3Ge2S3O24
Space group P1 (No. 1), 108 atoms in the conventional cell
Cell: a = 8.317 Å, b = 8.344 Å, c = 22.304 Å, α = 90.65 °, β = 90.91 °, γ = 119.34 °
Na: neighbours 5 to 7 O at 2.20–2.91 Å
Si: neighbours 4 O at 1.59–1.67 Å
Sn: neighbours 6 O at 1.91–2.26 Å
Ge: neighbours 4 to 6 O at 1.69–2.13 Å
S: neighbours 4 O at 1.41–1.51 Å
O: neighbours 0 to 1 Si at 1.59–1.67 Å, 0 to 1 Ge at 1.69–2.13 Å, 0 to 1 S at 1.41–1.51 Å, 0 to 2 Na at 2.20–2.91 Å, 0 to 1 Sn at 1.91–2.26 Å
Volume 449.6 Å³ per formula unit, formation energy -75.10 eV per formula unit

Na14Sn4Si11Ge4SO48
Space group P1 (No. 1), 246 atoms in the conventional cell
Cell: a = 8.791 Å, b = 15.218 Å, c = 21.540 Å, α = 89.67 °, β = 89.56 °, γ = 89.98 °
Na: neighbours 6 to 8 O at 2.27–3.01 Å
Si: neighbours 4 O at 1.59–1.64 Å
Sn: neighbours 6 O at 1.94–2.25 Å
Ge: neighbours 5 to 6 O at 1.74–1.97 Å
S: neighbours 4 O at 1.44–1.48 Å
O: neighbours 0 to 1 S at 1.44–1.48 Å, 0 to 1 Sn at 1.94–2.25 Å, 1 to 3 Na at 2.27–3.01 Å, 0 to 1 Si at 1.59–1.64 Å, 0 to 1 Ge at 1.74–1.97 Å
Volume 960.6 Å³ per formula unit, formation energy -203.81 eV per formula unit